## Relaxed crystal structures (calculated, machine-learned potential, ±0.05 eV per atom)

NaBaP
Space group P-62m (No. 189), 9 atoms in the conventional cell
Cell: a = 7.890 Å, c = 4.643 Å
Ba ×3; neighbours 5 P at 3.26–3.32 Å, 6 Na at 3.58–3.67 Å, 6 Ba at 4.12–4.64 Å
Na ×3; neighbours 4 P at 3.00–3.06 Å, 2 Na at 3.30 Å, 6 Ba at 3.58–3.67 Å
P ×2; neighbours 3 Na at 3.06 Å, 6 Ba at 3.32 Å
P ×1; neighbours 6 Na at 3.00 Å, 3 Ba at 3.26 Å
Volume 83.4 Å³ per formula unit, formation energy -2.85 eV per formula unit

---

Na2BaPb
Space group Fm-3m (No. 225), 16 atoms in the conventional cell
Cell: a = 7.873 Å
Ba ×4; neighbours 8 Na at 3.41 Å, 6 Pb at 3.94 Å
Na ×8; neighbours 4 Ba at 3.41 Å, 4 Pb at 3.41 Å, 6 Na at 3.94 Å
Pb ×4; neighbours 8 Na at 3.41 Å, 6 Ba at 3.94 Å
Volume 122.0 Å³ per formula unit, formation energy -1.37 eV per formula unit

## Crystal structures of Na2Ba2O3 (±5 kJ/mol)

a) P4_32_12, 131.9 Å³ per formula unit, energy above the lowest 13.4 kJ/mol; a = 6.968 Å, c = 10.871 Å
   Ba (0.969, 0.773, 0.354): 5 O at 2.55–3.27 Å
   Na (0.961, 0.739, 0.900): 4 O at 2.28–2.40 Å
   O (0.016, 0.262, 0.620): 3 Na at 2.28–2.40 Å, 3 Ba at 2.55–2.67 Å
   O (0.315, 0.315, 0.000): 2 Na at 2.32 Å, 4 Ba at 2.61–3.27 Å
b) P2_1/c, 127.8 Å³ per formula unit, energy above the lowest 0.0 kJ/mol; a = 8.388 Å, b = 5.546 Å, c = 5.712 Å, β = 105.8 °
   Ba (0.334, 0.531, 0.692): 6 O at 2.69–3.02 Å
   Na (0.072, 0.361, 0.184): 3 O at 2.19–2.31 Å
   O (0.000, 0.500, 0.500): 4 Na at 2.19–2.27 Å, 2 Ba at 2.72 Å
   O (0.333, 0.021, 0.665): 1 Na at 2.31 Å, 5 Ba at 2.69–3.02 Å